# Crystal structure (calculated, machine-learned potential, ±3 kJ/mol per atom)

### Ho3Fe5O12
Space group Ia-3d (No. 230), 160 atoms in the conventional cell
Cell: a = 12.327 Å
Ho ×24; neighbours 8 O at 2.34–2.41 Å
Fe ×24; neighbours 4 O at 1.86 Å
Fe ×16; neighbours 6 O at 2.02 Å
O ×96; neighbours 2 Fe at 1.86–2.02 Å, 2 Ho at 2.34–2.41 Å
Volume 234.1 Å³ per formula unit, formation energy -4975 kJ/mol